## Isostructural A5CuPb3, A = Tb, Dy, Ho, Er and Lu, P6_3/mcm (No. 193) (computed, ±0.05 eV/atom)

| compound | a (Å) | c (Å) | A–Cu distance (Å) | formation energy (eV/atom) |
| --- | --- | --- | --- | --- |
| Tb5CuPb3 | 9.128 | 6.552 | 2.88 | −0.681 |
| Dy5CuPb3 | 9.081 | 6.531 | 2.87 | −0.672 |
| Ho5CuPb3 | 9.037 | 6.511 | 2.85 | −0.662 |
| Er5CuPb3 | 9.000 | 6.497 | 2.83 | −0.647 |
| Lu5CuPb3 | 8.877 | 6.414 | 2.78 | −0.588 |